# Crystal structures (computed, ±5 kJ/mol per atom)

### Be46Ru7
Space group P3m1 (No. 156), 53 atoms in the conventional cell
Cell: a = 4.184 Å, c = 32.528 Å
Be ×1 at 0.3333 0.6667 0.8782; neighbours 3 Be at 2.34 Å, 3 Ru at 2.52 Å
Be ×1 at 0.3333 0.6667 0.5432; neighbours 3 Be at 2.39 Å, 3 Ru at 2.52 Å
Be ×1 at 0.3333 0.6667 0.2054; neighbours 3 Be at 2.35 Å, 3 Ru at 2.53 Å
Be ×1 at 0.3333 0.6667 0.7922; neighbours 3 Be at 2.37 Å, 3 Ru at 2.51 Å
Be ×1 at 0.3333 0.6667 0.4589; neighbours 3 Be at 2.34 Å, 3 Ru at 2.53 Å
Be ×1 at 0.3333 0.6667 0.1221; neighbours 3 Be at 2.36 Å, 3 Ru at 2.53 Å
Be ×1 at 0.0000 0.0000 0.8874; neighbours 6 Be at 2.10 Å, 3 Ru at 2.45 Å
Be ×1 at 0.0000 0.0000 0.5528; neighbours 6 Be at 2.10 Å, 3 Ru at 2.45 Å
Be ×1 at 0.0000 0.0000 0.2163; neighbours 6 Be at 2.09–2.10 Å, 3 Ru at 2.45 Å
Be ×1 at 0.0000 0.0000 0.7833; neighbours 6 Be at 2.10–2.12 Å, 3 Ru at 2.45 Å
Be ×1 at 0.0000 0.0000 0.4483; neighbours 6 Be at 2.09 Å, 3 Ru at 2.45 Å
Be ×1 at 0.0000 0.0000 0.1118; neighbours 6 Be at 2.10 Å, 3 Ru at 2.45 Å
Be ×3 at 0.1687 0.8313 0.9402; neighbours 8 Be at 2.07–2.34 Å, 2 Ru at 2.47 Å
Be ×3 at 0.1661 0.8339 0.6063; neighbours 9 Be at 2.09–2.39 Å, 2 Ru at 2.49 Å
Be ×3 at 0.1709 0.8291 0.2679; neighbours 8 Be at 2.04–2.35 Å, 3 Ru at 2.40–2.45 Å
Be ×3 at 0.1662 0.8338 0.7297; neighbours 9 Be at 2.09–2.37 Å, 2 Ru at 2.49 Å
Be ×3 at 0.1709 0.8291 0.3966; neighbours 8 Be at 2.04–2.34 Å, 3 Ru at 2.40–2.45 Å
Be ×3 at 0.1689 0.8311 0.0594; neighbours 8 Be at 2.06–2.36 Å, 2 Ru at 2.46 Å
Be ×1 at 0.6667 0.3333 0.9678; neighbours 7 Be at 2.07–2.28 Å, 1 Ru at 2.21 Å
Be ×1 at 0.6667 0.3333 0.6352; neighbours 7 Be at 2.14–2.29 Å, 1 Ru at 2.28 Å
Be ×1 at 0.6667 0.3333 0.3004; neighbours 7 Be at 2.07–2.35 Å, 4 Ru at 2.33–2.63 Å
Be ×1 at 0.6667 0.3333 0.7009; neighbours 7 Be at 2.14–2.29 Å, 1 Ru at 2.28 Å
Be ×1 at 0.6667 0.3333 0.3640; neighbours 7 Be at 2.07–2.34 Å, 4 Ru at 2.33–2.63 Å
Be ×1 at 0.6667 0.3333 0.0315; neighbours 7 Be at 2.07–2.28 Å, 1 Ru at 2.21 Å
Be ×3 at 0.8289 0.1711 0.8353; neighbours 6 Be at 2.04–2.15 Å, 2 Ru at 2.40 Å
Be ×3 at 0.8287 0.1713 0.5006; neighbours 6 Be at 2.03–2.15 Å, 2 Ru at 2.40 Å
Be ×3 at 0.8288 0.1712 0.1641; neighbours 6 Be at 2.04–2.15 Å, 2 Ru at 2.41 Å
Be ×1 at 0.0000 0.0000 0.6680; neighbours 6 Be at 2.34 Å
Ru ×1 at 0.6667 0.3333 0.8998; neighbours 16 Be at 2.21–2.52 Å
Ru ×1 at 0.6667 0.3333 0.5651; neighbours 16 Be at 2.28–2.52 Å
Ru ×1 at 0.6667 0.3333 0.2288; neighbours 16 Be at 2.33–2.53 Å
Ru ×1 at 0.6667 0.3333 0.7710; neighbours 16 Be at 2.28–2.51 Å
Ru ×1 at 0.6667 0.3333 0.4357; neighbours 16 Be at 2.33–2.53 Å
Ru ×1 at 0.6667 0.3333 0.0995; neighbours 16 Be at 2.21–2.53 Å
Ru ×1 at 0.3333 0.6667 0.3322; neighbours 12 Be at 2.40–2.63 Å
Volume 493.1 Å³ per formula unit, formation energy -400 kJ/mol

### Na3Sr14Nd3Ti20O60
Space group P1 (No. 1), 100 atoms in the conventional cell
Cell: a = 5.483 Å, b = 5.486 Å, c = 38.685 Å, α = 89.96 °, β = 89.97 °, γ = 89.92 °
Na: neighbours 9 to 11 O at 2.37–3.04 Å
Sr: neighbours 12 O at 2.48–3.15 Å
Nd: neighbours 12 O at 2.35–3.24 Å
Ti: neighbours 6 O at 1.83–2.12 Å
O: neighbours 2 Ti at 1.83–2.12 Å, 0 to 2 Nd at 2.35–3.24 Å, 0 to 2 Na at 2.37–3.04 Å, 0 to 4 Sr at 2.48–3.15 Å
Volume 1163.7 Å³ per formula unit, formation energy -33015 kJ/mol